# Crystal structure (computed, from a machine-learned potential, ±0.05 eV/atom)

Mg6YW
Space group Amm2 (No. 38), 16 atoms in the conventional cell
Cell: a = 5.008 Å, b = 6.234 Å, c = 11.215 Å
Y ×2 at 0.5000 0.5000 0.3139
Mg ×4 at 0.5000 0.2646 0.0768
Mg ×2 at 0.5000 0.0000 0.3310
Mg ×4 at 0.0000 0.7522 0.4260
Mg ×2 at 0.0000 0.0000 0.1710
W ×2 at 0.0000 0.5000 0.1786
Volume 175.1 Å³ per formula unit, formation energy 0.306 eV/atom


# Crystal structure (±0.05 eV per atom)

### Mg14YW
Space group Amm2 (No. 38), 32 atoms in the conventional cell
Cell: a = 10.237 Å, b = 6.192 Å, c = 11.269 Å
Y ×2 at 0.5000 0.5000 0.6778
Mg ×2 at 0.0000 0.5000 0.6650
Mg ×2 at 0.0000 0.0000 0.6693
Mg ×4 at 0.5000 0.7553 0.4273
Mg ×4 at 0.0000 0.7465 0.4186
Mg ×8 at 0.2555 0.7585 0.5822
Mg ×4 at 0.2390 0.0000 0.3316
Mg ×4 at 0.2704 0.5000 0.3211
W ×2 at 0.5000 0.0000 0.6639
Volume 357.1 Å³ per formula unit, formation energy 2.40 eV per formula unit